# Crystal structure (calculated, from a machine-learned potential, ±0.7 kcal/mol per atom)

### RbTmS2
Space group R-3m (No. 166), 12 atoms in the conventional cell
Cell: a = 4.007 Å, c = 22.613 Å
Rb ×3 at 0.0000 0.0000 0.0000; neighbours 6 S at 3.28 Å
Tm ×3 at 0.6667 0.3333 0.8333; neighbours 6 S at 2.73 Å
S ×6 at 0.3333 0.6667 0.8973; neighbours 3 Tm at 2.73 Å, 3 Rb at 3.28 Å
Volume 104.8 Å³ per formula unit, formation energy -198 kcal/mol
Same arrangement of atoms: RbLuS2, LiCoF2, CsPrS2, RbTmO2